## Crystal structures (calculated, machine-learned potential, ±0.05 eV per atom)

### K2Zn2CuS2O2
Space group I4/mmm (No. 139), 18 atoms in the conventional cell
Cell: a = 3.957 Å, c = 21.808 Å
K ×4 at 0.0000 0.0000 0.5747; neighbours 4 O at 2.56 Å, 4 S at 3.73 Å
Zn ×4 at 0.5000 0.0000 0.7500; neighbours 4 S at 2.40 Å
Cu ×2 at 0.0000 0.0000 0.0000; neighbours 4 O at 1.98 Å
S ×4 at 0.0000 0.0000 0.8122; neighbours 4 Zn at 2.40 Å, 4 K at 3.73 Å
O ×4 at 0.0000 0.5000 0.5000; neighbours 2 Cu at 1.98 Å, 4 K at 2.56 Å
Volume 170.8 Å³ per formula unit, formation energy -8.09 eV per formula unit

### Na2FeH4S2O10
Space group P2_1/c (No. 14), 38 atoms in the conventional cell
Cell: a = 5.704 Å, b = 12.863 Å, c = 5.411 Å, β = 106.08 °
Na ×4 at 0.9263 0.3821 0.7489; neighbours 8 O at 2.32–2.88 Å
Fe ×2 at 0.5000 0.5000 0.0000; neighbours 6 O at 2.08–2.16 Å
H ×4 at 0.4082 0.7958 0.5032; neighbours 1 O at 0.98 Å
H ×4 at 0.1843 0.8471 0.3107; neighbours 1 O at 0.98 Å
S ×4 at 0.2775 0.3828 0.4272; neighbours 4 O at 1.45–1.49 Å
O ×4 at 0.5134 0.3310 0.4892; neighbours 1 S at 1.45 Å, 1 Na at 2.47 Å
O ×4 at 0.2328 0.4395 0.1777; neighbours 1 S at 1.49 Å, 1 Fe at 2.16 Å, 2 Na at 2.54–2.60 Å
O ×4 at 0.2696 0.4603 0.6292; neighbours 1 S at 1.49 Å, 1 Fe at 2.13 Å, 2 Na at 2.44–2.88 Å
O ×4 at 0.0771 0.3089 0.4106; neighbours 1 S at 1.47 Å, 2 Na at 2.42–2.67 Å
O ×4 at 0.6874 0.3601 0.0297; neighbours 2 H at 0.98 Å, 1 Fe at 2.08 Å, 1 Na at 2.32 Å
Volume 190.7 Å³ per formula unit, formation energy -31.43 eV per formula unit

### Gd3Co11B4
Space group P6/mmm (No. 191), 18 atoms in the conventional cell
Cell: a = 5.061 Å, c = 9.743 Å
Gd ×2 at 0.0000 0.0000 0.6582; neighbours 12 Co at 2.87–2.96 Å, 6 B at 2.92 Å, 2 Gd at 3.08–3.33 Å
Gd ×1 at 0.0000 0.0000 0.0000; neighbours 18 Co at 2.92–3.21 Å, 2 Gd at 3.33 Å
Co ×6 at 0.0000 0.5000 0.7977; neighbours 2 B at 2.05 Å, 7 Co at 2.45–2.90 Å, 4 Gd at 2.87–3.21 Å
Co ×2 at 0.6667 0.3333 0.0000; neighbours 9 Co at 2.45–2.92 Å, 3 Gd at 2.92 Å
Co ×3 at 0.5000 0.5000 0.5000; neighbours 4 B at 2.07 Å, 6 Co at 2.53–2.90 Å, 4 Gd at 2.96 Å
B ×4 at 0.6667 0.3333 0.6501; neighbours 6 Co at 2.05–2.07 Å, 3 Gd at 2.92 Å
Volume 216.1 Å³ per formula unit, formation energy -5.70 eV per formula unit
Same arrangement of atoms: Tm3Co11B4, Pr3Co11B4, Sm3Co11B4, Dy3Co11B4

### Nd4In5S13
Space group Pbam (No. 55), 44 atoms in the conventional cell
Cell: a = 11.886 Å, b = 21.104 Å, c = 3.903 Å
Nd ×4 at 0.9813 0.8320 0.5000; neighbours 8 S at 2.85–3.55 Å
Nd ×4 at 0.1703 0.3418 0.5000; neighbours 8 S at 2.81–3.14 Å
In ×4 at 0.1557 0.6673 0.0000; neighbours 5 S at 2.45–3.25 Å
In ×4 at 0.3438 0.4907 0.0000; neighbours 6 S at 2.53–2.70 Å
In ×2 at 0.0000 0.5000 0.5000; neighbours 6 S at 2.46–2.73 Å
S ×2 at 0.5000 0.5000 0.5000; neighbours 4 In at 2.70 Å, 2 Nd at 3.55 Å
S ×4 at 0.3379 0.6106 0.0000; neighbours 2 In at 2.48–2.53 Å, 2 Nd at 2.86 Å
S ×4 at 0.1645 0.7372 0.5000; neighbours 2 In at 2.45 Å, 2 Nd at 2.95 Å
S ×4 at 0.2037 0.4787 0.5000; neighbours 3 In at 2.46–2.58 Å, 1 Nd at 2.92 Å
S ×4 at 0.9977 0.5906 0.0000; neighbours 3 In at 2.48–2.73 Å, 2 Nd at 3.14 Å
S ×4 at 0.1510 0.8671 0.0000; neighbours 1 In at 2.61 Å, 4 Nd at 2.90–2.93 Å
S ×4 at 0.5843 0.2407 0.0000; neighbours 4 Nd at 2.81–2.85 Å, 1 In at 3.25 Å
Volume 489.5 Å³ per formula unit, formation energy -32.63 eV per formula unit

### Na5Ni2C2P2O14
Space group P-1 (No. 2), 50 atoms in the conventional cell
Cell: a = 5.029 Å, b = 10.866 Å, c = 10.988 Å, α = 74.15 °, β = 89.23 °, γ = 89.26 °
Na ×2 at 0.7607 0.8869 0.8594; neighbours 7 O at 2.31–2.89 Å
Na ×2 at 0.2451 0.3871 0.8783; neighbours 7 O at 2.26–2.75 Å
Na ×2 at 0.2537 0.6330 0.6335; neighbours 7 O at 2.22–2.70 Å
Na ×2 at 0.2477 0.8826 0.3737; neighbours 7 O at 2.30–2.80 Å
Na ×2 at 0.7658 0.4196 0.6609; neighbours 6 O at 2.29–2.62 Å
Ni ×2 at 0.2180 0.7058 0.9458; neighbours 6 O at 1.88–2.15 Å
Ni ×2 at 0.7837 0.8038 0.5492; neighbours 6 O at 2.01–2.26 Å
P ×2 at 0.2901 0.9195 0.6657; neighbours 4 O at 1.53–1.55 Å
P ×2 at 0.7117 0.5856 0.8343; neighbours 4 O at 1.53–1.56 Å
C ×2 at 0.7117 0.1650 0.9184; neighbours 3 O at 1.22–1.31 Å
C ×2 at 0.7272 0.6550 0.4076; neighbours 3 O at 1.28 Å
O ×2 at 0.2043 0.8711 0.8055; neighbours 1 P at 1.54 Å, 1 Ni at 2.02 Å, 2 Na at 2.32–2.89 Å
O ×2 at 0.8617 0.6606 0.9106; neighbours 1 P at 1.53 Å, 1 Ni at 1.94 Å, 2 Na at 2.29–2.42 Å
O ×2 at 0.5958 0.9037 0.6557; neighbours 1 P at 1.55 Å, 1 Ni at 2.02 Å, 2 Na at 2.36–2.40 Å
O ×2 at 0.4078 0.6038 0.8555; neighbours 1 P at 1.56 Å, 1 Ni at 1.92 Å, 2 Na at 2.45–2.50 Å
O ×2 at 0.1593 0.8404 0.5871; neighbours 1 P at 1.53 Å, 1 Ni at 2.01 Å, 2 Na at 2.22–2.30 Å
O ×2 at 0.7869 0.9392 0.3814; neighbours 1 P at 1.53 Å, 1 Ni at 2.02 Å, 2 Na at 2.40–2.80 Å
O ×2 at 0.7770 0.4419 0.8778; neighbours 1 P at 1.54 Å, 1 Ni at 2.15 Å, 3 Na at 2.42–2.75 Å
O ×2 at 0.7745 0.6298 0.6927; neighbours 1 P at 1.53 Å, 1 Ni at 2.11 Å, 3 Na at 2.40–2.70 Å
O ×2 at 0.5161 0.6968 0.4501; neighbours 1 C at 1.28 Å, 1 Ni at 2.26 Å, 3 Na at 2.34–2.46 Å
O ×2 at 0.5216 0.2143 0.9727; neighbours 1 C at 1.31 Å, 1 Ni at 1.94 Å, 2 Na at 2.33 Å
O ×2 at 0.9418 0.1987 0.9532; neighbours 1 C at 1.31 Å, 1 Ni at 1.88 Å, 2 Na at 2.51 Å
O ×2 at 0.9533 0.6843 0.4444; neighbours 1 C at 1.28 Å, 1 Ni at 2.12 Å, 3 Na at 2.29–2.56 Å
O ×2 at 0.2857 0.4168 0.6674; neighbours 1 C at 1.28 Å, 4 Na at 2.26–2.62 Å
O ×2 at 0.3165 0.8994 0.1558; neighbours 1 C at 1.22 Å, 2 Na at 2.31–2.37 Å
Volume 288.8 Å³ per formula unit, formation energy -51.20 eV per formula unit

### V3N4
Space group P6_3/m (No. 176), 14 atoms in the conventional cell
Cell: a = 7.795 Å, c = 2.828 Å
V ×6 at 0.6705 0.1384 0.2500; neighbours 6 N at 1.93–2.09 Å, 6 V at 2.66–2.83 Å
N ×6 at 0.9535 0.3218 0.2500; neighbours 4 V at 1.93–2.09 Å
N ×2 at 0.3333 0.6667 0.2500; neighbours 6 V at 2.09 Å
Volume 74.4 Å³ per formula unit, formation energy -4.93 eV per formula unit